Relaxed crystal structures (computed, from a machine-learned potential, ±0.07 eV per atom)

V5Te8
Space group P-1 (No. 2), 13 atoms in the conventional cell
Cell: a = 7.307 Å, b = 7.338 Å, c = 7.355 Å, α = 104.27 °, β = 105.29 °, γ = 118.09 °
V ×2 at 0.2041 0.6978 0.4971; neighbours 6 Te at 2.62–2.83 Å, 3 V at 3.05–3.32 Å
V ×2 at 0.2088 0.6977 0.9500; neighbours 6 Te at 2.64–2.82 Å, 4 V at 3.19–3.49 Å
V ×1 at 0.0000 0.0000 0.0000; neighbours 6 Te at 2.70–2.74 Å, 2 V at 3.23 Å
Te ×2 at 0.2224 0.4192 0.6571; neighbours 3 V at 2.62–2.64 Å
Te ×2 at 0.7665 0.5390 0.8234; neighbours 4 V at 2.65–2.72 Å
Te ×2 at 0.6953 0.9584 0.1642; neighbours 4 V at 2.69–2.82 Å
Te ×2 at 0.6939 0.9824 0.6740; neighbours 4 V at 2.74–2.83 Å
Volume 302.1 Å³ per formula unit, formation energy -5.98 eV per formula unit

---

Rb2MnH12Se2O14
Space group P2_1/c (No. 14), 62 atoms in the conventional cell
Cell: a = 6.348 Å, b = 12.612 Å, c = 9.364 Å, β = 104.79 °
Rb ×4 at 0.3419 0.8424 0.6357; neighbours 9 O at 2.86–3.72 Å
Mn ×2 at 0.0000 0.5000 0.5000; neighbours 6 O at 2.13–2.21 Å
H ×4 at 0.3195 0.5895 0.7173; neighbours 1 O at 0.98 Å
H ×4 at 0.0988 0.6260 0.7500; neighbours 1 O at 0.98 Å
H ×4 at 0.9262 0.5997 0.2299; neighbours 1 O at 0.98 Å
H ×4 at 0.9938 0.6887 0.3496; neighbours 1 O at 0.98 Å
H ×4 at 0.3471 0.4396 0.4023; neighbours 1 O at 0.98 Å
H ×4 at 0.3381 0.3575 0.5253; neighbours 1 O at 0.98 Å
Se ×4 at 0.7274 0.6346 0.9079; neighbours 4 O at 1.63 Å
O ×4 at 0.5677 0.7359 0.9132; neighbours 1 Se at 1.64 Å, 2 Rb at 2.95–2.98 Å
O ×4 at 0.7669 0.5664 0.0606; neighbours 1 Se at 1.63 Å, 3 Rb at 3.17–3.72 Å
O ×4 at 0.6026 0.5583 0.7703; neighbours 1 Se at 1.64 Å, 1 Rb at 2.86 Å
O ×4 at 0.9602 0.6769 0.8827; neighbours 1 Se at 1.64 Å, 1 Rb at 2.93 Å
O ×4 at 0.1699 0.6119 0.6710; neighbours 2 H at 0.98 Å, 1 Mn at 2.20 Å, 1 Rb at 3.15 Å
O ×4 at 0.0240 0.6152 0.3273; neighbours 2 H at 0.98 Å, 1 Mn at 2.21 Å, 1 Rb at 3.07 Å
O ×4 at 0.3036 0.4311 0.4946; neighbours 2 H at 0.98 Å, 1 Mn at 2.13 Å
Volume 362.4 Å³ per formula unit, formation energy -40.28 eV per formula unit

---

Zr5SiPb3
Space group P6_3/mcm (No. 193), 18 atoms in the conventional cell
Cell: a = 8.678 Å, c = 5.881 Å
Zr ×4 at 0.3333 0.6667 0.0000; neighbours 8 Zr at 2.94–3.59 Å, 6 Pb at 3.05 Å
Zr ×6 at 0.7435 0.0000 0.7500; neighbours 2 Si at 2.67 Å, 5 Pb at 3.00–3.17 Å, 10 Zr at 3.59–3.85 Å
Si ×2 at 0.0000 0.0000 0.0000; neighbours 6 Zr at 2.67 Å
Pb ×6 at 0.3935 0.0000 0.7500; neighbours 9 Zr at 3.00–3.17 Å, 2 Pb at 3.47 Å
Volume 191.8 Å³ per formula unit, formation energy -5.63 eV per formula unit

---

OsAsTe
Space group P2_1/c (No. 14), 12 atoms in the conventional cell
Cell: a = 6.328 Å, b = 6.294 Å, c = 6.438 Å, β = 113.27 °
Te ×4 at 0.6626 0.8719 0.3092; neighbours 3 Os at 2.58 Å, 1 As at 2.68 Å
As ×4 at 0.8598 0.1364 0.1117; neighbours 3 Os at 2.52 Å, 1 Te at 2.68 Å
Os ×4 at 0.7365 0.4899 0.2091; neighbours 3 As at 2.52 Å, 3 Te at 2.58 Å, 1 Os at 3.14 Å
Volume 58.9 Å³ per formula unit, formation energy -0.43 eV per formula unit

---

Mn2FeP3O12
Space group C2/c (No. 15), 72 atoms in the conventional cell
Cell: a = 14.008 Å, b = 8.461 Å, c = 8.551 Å, β = 124.25 °
Mn ×8 at 0.1053 0.7544 0.6433; neighbours 6 O at 1.85–2.28 Å
Fe ×4 at 0.7500 0.2500 0.5000; neighbours 6 O at 1.97–2.15 Å
P ×4 at 0.0000 0.5371 0.2500; neighbours 4 O at 1.51–1.55 Å
P ×8 at 0.6507 0.6005 0.5503; neighbours 4 O at 1.49–1.57 Å
O ×8 at 0.9532 0.5643 0.8375; neighbours 1 P at 1.51 Å, 1 Mn at 1.85 Å
O ×8 at 0.0359 0.8554 0.0159; neighbours 1 P at 1.51 Å, 1 Mn at 1.86 Å
O ×8 at 0.1000 0.6464 0.3947; neighbours 1 P at 1.55 Å, 1 Fe at 1.97 Å, 1 Mn at 2.28 Å
O ×8 at 0.8347 0.8499 0.6018; neighbours 1 P at 1.49 Å, 1 Mn at 2.01 Å
O ×8 at 0.6711 0.4167 0.5674; neighbours 1 P at 1.57 Å, 1 Mn at 1.96 Å, 1 Fe at 2.06 Å
O ×8 at 0.7397 0.6681 0.7524; neighbours 1 P at 1.56 Å, 1 Mn at 1.97 Å, 1 Fe at 2.15 Å
Volume 209.4 Å³ per formula unit, formation energy -40.29 eV per formula unit

---

PuPd2Bi
Space group Fm-3m (No. 225), 16 atoms in the conventional cell
Cell: a = 6.881 Å
Pu ×4 at 0.0000 0.5000 0.0000; neighbours 8 Pd at 2.98 Å, 6 Bi at 3.44 Å
Bi ×4 at 0.0000 0.5000 0.5000; neighbours 8 Pd at 2.98 Å, 6 Pu at 3.44 Å
Pd ×8 at 0.2500 0.2500 0.7500; neighbours 4 Bi at 2.98 Å, 4 Pu at 2.98 Å, 6 Pd at 3.44 Å
Volume 81.5 Å³ per formula unit, formation energy -2.52 eV per formula unit